# Crystal structures (computed, machine-learned potential, ±3 kJ/mol per atom)

### BaCuO2
Space group Cmmm (No. 65), 16 atoms in the conventional cell
Cell: a = 5.696 Å, b = 11.580 Å, c = 3.660 Å
Ba ×4 at 0.0000 0.3638 0.5000; neighbours 8 O at 2.67–2.87 Å
Cu ×4 at 0.5000 0.6226 0.0000; neighbours 4 O at 1.93–2.05 Å
O ×4 at 0.2705 0.5000 0.0000; neighbours 2 Cu at 1.93 Å, 4 Ba at 2.87 Å
O ×4 at 0.2500 0.2500 0.0000; neighbours 2 Cu at 2.05 Å, 4 Ba at 2.67 Å
Volume 60.4 Å³ per formula unit, formation energy −711 kJ/mol

### BaCu2O2
Space group I4_1/amd (No. 141), 20 atoms in the conventional cell, origin choice 2
Cell: a = 5.689 Å, c = 10.089 Å
Ba ×4 at 0.5000 0.7500 0.8750; neighbours 6 O at 2.62–2.85 Å
Cu ×8 at 0.2500 0.2500 0.7500; neighbours 2 O at 1.84 Å
O ×8 at 0.5000 0.7500 0.6152; neighbours 2 Cu at 1.84 Å, 3 Ba at 2.62–2.85 Å
Volume 81.6 Å³ per formula unit, formation energy −775 kJ/mol

### Ba10Cu5O17
Space group P1 (No. 1), 32 atoms in the conventional cell
Cell: a = 5.698 Å, b = 8.936 Å, c = 10.658 Å, α = 93.86 °, β = 92.24 °, γ = 106.77 °
Ba ×1 at 0.4156 0.3271 0.8788; neighbours 7 O at 2.62–2.86 Å
Ba ×1 at 0.0381 0.5316 0.6834; neighbours 8 O at 2.67–2.97 Å
Ba ×1 at 0.7787 0.0702 0.7189; neighbours 8 O at 2.67–2.92 Å
Ba ×1 at 0.3923 0.2724 0.5140; neighbours 8 O at 2.67–2.94 Å
Ba ×1 at 0.9635 0.4691 0.3168; neighbours 8 O at 2.64–2.94 Å
Ba ×1 at 0.2142 0.9270 0.2833; neighbours 8 O at 2.65–2.95 Å
Ba ×1 at 0.5998 0.7247 0.4894; neighbours 8 O at 2.68–2.91 Å
Ba ×1 at 0.8016 0.1261 0.0894; neighbours 8 O at 2.67–2.94 Å
Ba ×1 at 0.5939 0.6780 0.1167; neighbours 7 O at 2.61–2.85 Å
Ba ×1 at 0.2048 0.8745 0.9088; neighbours 8 O at 2.67–2.96 Å
Cu ×1 at 0.6226 0.7067 0.7953; neighbours 5 O at 1.90–2.39 Å
Cu ×1 at 0.7851 0.0974 0.4026; neighbours 5 O at 1.85–2.08 Å
Cu ×1 at 0.2023 0.8998 0.5988; neighbours 5 O at 1.91–2.08 Å
Cu ×1 at 0.3907 0.2957 0.2025; neighbours 5 O at 1.82–2.38 Å
Cu ×1 at 0.0053 0.5012 0.9998; neighbours 4 O at 1.84–1.88 Å
O ×1 at 0.9163 0.3231 0.8840; neighbours 1 Cu at 1.88 Å, 5 Ba at 2.67–2.90 Å
O ×1 at 0.5518 0.5152 0.6900; neighbours 1 Cu at 1.91 Å, 5 Ba at 2.69–2.97 Å
O ×1 at 0.2756 0.0864 0.7109; neighbours 1 Cu at 1.92 Å, 5 Ba at 2.62–2.91 Å
O ×1 at 0.8933 0.2718 0.5259; neighbours 1 Cu at 1.91 Å, 5 Ba at 2.67–2.90 Å
O ×1 at 0.4519 0.4781 0.3065; neighbours 1 Cu at 1.84 Å, 5 Ba at 2.75–2.94 Å
O ×1 at 0.4127 0.7966 0.7039; neighbours 2 Cu at 1.90–2.05 Å, 4 Ba at 2.67–2.71 Å
O ×1 at 0.9222 0.8096 0.6912; neighbours 2 Cu at 1.91–2.09 Å, 4 Ba at 2.68–2.75 Å
O ×1 at 0.5055 0.0015 0.4981; neighbours 2 Cu at 1.94–2.08 Å, 4 Ba at 2.67–2.70 Å
O ×1 at 0.5804 0.2049 0.2938; neighbours 2 Cu at 1.82–2.08 Å, 4 Ba at 2.70–2.74 Å
O ×1 at 0.0603 0.1834 0.3149; neighbours 2 Cu at 1.85–2.29 Å, 4 Ba at 2.69–2.76 Å
O ×1 at 0.7295 0.4173 0.0846; neighbours 2 Cu at 1.84–2.38 Å, 4 Ba at 2.66–2.75 Å
O ×1 at 0.0921 0.7265 0.4719; neighbours 1 Cu at 1.93 Å, 5 Ba at 2.64–2.91 Å
O ×1 at 0.2899 0.1350 0.0762; neighbours 1 Cu at 1.85 Å, 5 Ba at 2.75–2.95 Å
O ×1 at 0.7106 0.9141 0.2888; neighbours 1 Cu at 1.90 Å, 5 Ba at 2.61–2.90 Å
O ×1 at 0.0947 0.6783 0.1171; neighbours 1 Cu at 1.88 Å, 5 Ba at 2.65–2.90 Å
O ×1 at 0.7235 0.8710 0.9290; neighbours 1 Cu at 1.92 Å, 5 Ba at 2.67–2.96 Å
O ×1 at 0.2813 0.5858 0.9144; neighbours 2 Cu at 1.84–2.39 Å, 4 Ba at 2.65–2.74 Å
Volume 517.4 Å³ per formula unit, formation energy −6567 kJ/mol

### Ba2Cu3O6
Space group P-1 (No. 2), 44 atoms in the conventional cell
Cell: a = 7.284 Å, b = 8.196 Å, c = 11.711 Å, α = 103.02 °, β = 90.09 °, γ = 90.17 °
Ba ×2 at 0.4974 0.7849 0.2484; neighbours 8 O at 2.64–2.88 Å
Ba ×2 at 0.4968 0.6542 0.7498; neighbours 8 O at 2.62–3.15 Å
Ba ×2 at 0.9992 0.9523 0.7493; neighbours 8 O at 2.65–2.87 Å
Ba ×2 at 0.0034 0.5123 0.7482; neighbours 8 O at 2.62–3.14 Å
Cu ×2 at 0.2489 0.8360 0.5003; neighbours 4 O at 1.82 Å
Cu ×2 at 0.7498 0.3391 0.9983; neighbours 4 O at 1.91–1.95 Å
Cu ×2 at 0.2534 0.1696 0.5000; neighbours 4 O at 1.82 Å
Cu ×2 at 0.2456 0.9957 0.9991; neighbours 4 O at 1.81–1.84 Å
Cu ×2 at 0.2537 0.3275 0.9996; neighbours 4 O at 1.82 Å
Cu ×2 at 0.7501 0.4976 0.5012; neighbours 4 O at 1.93 Å
O ×2 at 0.7611 0.8030 0.8923; neighbours 2 Cu at 1.84 Å, 3 Ba at 2.65–3.14 Å
O ×2 at 0.7505 0.1266 0.8903; neighbours 2 Cu at 1.81–1.91 Å, 2 Ba at 2.64 Å
O ×2 at 0.2519 0.0375 0.6068; neighbours 2 Cu at 1.83 Å, 2 Ba at 2.68 Å
O ×2 at 0.7634 0.7098 0.6134; neighbours 2 Cu at 1.83–1.93 Å, 3 Ba at 2.62–3.05 Å
O ×2 at 0.7525 0.8720 0.1074; neighbours 2 Cu at 1.82 Å, 2 Ba at 2.65–2.69 Å
O ×2 at 0.2651 0.4508 0.8881; neighbours 2 Cu at 1.82–1.93 Å, 3 Ba at 2.63–3.08 Å
O ×2 at 0.2297 0.8000 0.8877; neighbours 2 Cu at 1.83–1.95 Å, 3 Ba at 2.64–3.03 Å
O ×2 at 0.2599 0.6426 0.3869; neighbours 2 Cu at 1.83–1.93 Å, 3 Ba at 2.62–3.15 Å
O ×2 at 0.7298 0.6354 0.3883; neighbours 2 Cu at 1.83–1.93 Å, 3 Ba at 2.64–3.04 Å
O ×2 at 0.7270 0.4805 0.8865; neighbours 2 Cu at 1.82–1.94 Å, 3 Ba at 2.63–2.90 Å
O ×2 at 0.7692 0.2872 0.3882; neighbours 2 Cu at 1.83–1.93 Å, 3 Ba at 2.63–3.03 Å
O ×2 at 0.7470 0.0316 0.6057; neighbours 2 Cu at 1.82 Å, 2 Ba at 2.67–2.69 Å
Volume 170.3 Å³ per formula unit, formation energy −1729 kJ/mol

### Ba2Cu3O6
Space group Amm2 (No. 38), 22 atoms in the conventional cell
Cell: a = 11.426 Å, b = 5.225 Å, c = 6.420 Å
Ba ×4 at 0.2399 0.5000 0.4682; neighbours 7 O at 2.68–2.89 Å
Cu ×2 at 0.5000 0.5000 0.7267; neighbours 4 O at 1.81 Å
Cu ×2 at 0.0000 0.5000 0.8892; neighbours 2 O at 1.73 Å
Cu ×2 at 0.5000 0.5000 0.2009; neighbours 4 O at 1.81 Å
O ×8 at 0.3909 0.7496 0.2144; neighbours 2 Cu at 1.81 Å, 2 Ba at 2.68–2.71 Å
O ×4 at 0.8497 0.5000 0.8627; neighbours 1 Cu at 1.73 Å, 3 Ba at 2.73–2.89 Å
Volume 191.7 Å³ per formula unit, formation energy −1574 kJ/mol

### BaCuO2
Space group P4/mmm (No. 123), 4 atoms in the conventional cell
Cell: a = 3.969 Å, c = 3.776 Å
Ba ×1 at 0.5000 0.5000 0.5000; neighbours 8 O at 2.74 Å
Cu ×1 at 0.0000 0.0000 0.0000; neighbours 4 O at 1.98 Å
O ×2 at 0.5000 0.0000 0.0000; neighbours 2 Cu at 1.98 Å, 4 Ba at 2.74 Å
Volume 59.5 Å³ per formula unit, formation energy −715 kJ/mol

### BaCu4O4
Space group P4/mmm (No. 123), 9 atoms in the conventional cell
Cell: a = 4.028 Å, c = 7.213 Å
Ba ×1 at 0.0000 0.0000 0.0000; neighbours 8 O at 2.68 Å
Cu ×2 at 0.0000 0.5000 0.5000; neighbours 2 O at 1.83 Å
Cu ×2 at 0.5000 0.5000 0.7434; neighbours 4 O at 2.02 Å
O ×4 at 0.0000 0.5000 0.7543; neighbours 3 Cu at 1.83–2.02 Å, 2 Ba at 2.68 Å
Volume 117.0 Å³ per formula unit, formation energy −996 kJ/mol

### Ba2Cu3O6
Space group C2/m (No. 12), 44 atoms in the conventional cell
Cell: a = 8.189 Å, b = 11.232 Å, c = 8.270 Å, β = 119.63 °
Ba ×4 at 0.5000 0.7475 0.0000; neighbours 8 O at 2.71–2.80 Å
Ba ×4 at 0.5000 0.7322 0.5000; neighbours 10 O at 2.70–3.04 Å
Cu ×4 at 0.6881 0.0000 0.4964; neighbours 4 O at 1.82 Å
Cu ×4 at 0.7046 0.0000 0.2024; neighbours 4 O at 1.83 Å
Cu ×4 at 0.9880 0.0000 0.8002; neighbours 4 O at 1.93 Å
O ×8 at 0.6257 0.8894 0.3114; neighbours 2 Cu at 1.83 Å, 3 Ba at 2.76–2.99 Å
O ×8 at 0.7899 0.8851 0.6752; neighbours 2 Cu at 1.82–1.93 Å, 3 Ba at 2.70–3.04 Å
O ×8 at 0.1872 0.8842 0.8690; neighbours 2 Cu at 1.83–1.94 Å, 3 Ba at 2.71–2.96 Å
Volume 165.3 Å³ per formula unit, formation energy −1652 kJ/mol

---

# Crystal structures (±0.03 eV/atom)

### BaCu4TiP4O17
Space group P42_12 (No. 90), 54 atoms in the conventional cell
Cell: a = 9.574 Å, c = 7.096 Å
Ba ×2 at 0.0000 0.0000 0.0000
Ti ×2 at 0.5000 0.0000 0.9805
Cu ×8 at 0.2675 0.0134 0.4036
P ×8 at 0.2801 0.8091 0.7400
O ×8 at 0.3490 0.8657 0.5555
O ×8 at 0.1232 0.8383 0.7304
O ×8 at 0.3352 0.8910 0.9086
O ×2 at 0.5000 0.0000 0.2191
O ×8 at 0.3182 0.6544 0.7542
Volume 325.2 Å³ per formula unit, formation energy −2.314 eV/atom
Same arrangement of atoms: BaCu4VP4O17, SrCu4TiP4O17

### Ba2Cu3PbYO7
Space group Cm (No. 8), 28 atoms in the conventional cell
Cell: a = 28.030 Å, b = 3.835 Å, c = 3.856 Å, β = 97.37 °
Ba ×2 at 0.0703 0.5000 0.5659
Ba ×2 at 0.3116 0.0000 0.3246
Y ×2 at 0.4413 0.0000 0.4437
Cu ×2 at 0.1518 0.0000 0.1771
Cu ×2 at 0.0001 0.0000 0.9986
Cu ×2 at 0.3835 0.5000 0.8900
Pb ×2 at 0.2137 0.5000 0.7044
O ×2 at 0.4925 0.5000 0.4914
O ×2 at 0.4923 0.0000 0.9913
O ×2 at 0.3900 0.5000 0.3960
O ×2 at 0.3902 0.0000 0.8958
O ×2 at 0.2906 0.5000 0.8072
O ×2 at 0.0873 0.0000 0.0695
O ×2 at 0.2171 0.0000 0.3269
Volume 205.6 Å³ per formula unit, formation energy −2.068 eV/atom

### Ba2Cu3Pb2YO8
Space group P222_1 (No. 17), 32 atoms in the conventional cell
Cell: a = 5.427 Å, b = 16.195 Å, c = 5.477 Å
Ba ×4 at 0.7489 0.7783 0.0007
Y ×2 at 0.7500 0.0000 0.0000
Cu ×2 at 0.7657 0.5000 0.0000
Cu ×4 at 0.7501 0.9002 0.5002
Pb ×4 at 0.7644 0.6117 0.4857
O ×4 at 0.7523 0.7449 0.5022
O ×4 at 0.7826 0.6117 0.0710
O ×2 at 0.5000 0.0875 0.2500
O ×2 at 0.0000 0.9121 0.2500
O ×2 at 0.5000 0.9120 0.2500
O ×2 at 0.0000 0.0875 0.2500
Volume 240.7 Å³ per formula unit, formation energy −1.958 eV/atom